Mixtures of solids and their lowest-energy products at 0 K (computed, from a machine-learned potential)

SbI3 + CoI2: no products of lower energy found

6 NbBr5 + 7 Pb = 2 Nb3Br8 + 7 PbBr2
Formation energies (kJ/mol): NbBr5 -535.4; Pb 0.0; Nb3Br8 -1151.6; PbBr2 -264.8.
ΔE = 2×(-1151.6) + 7×(-264.8) − 6×(-535.4) − 7×(0.0) ≈ -944 ± 80 kJ/mol

BCl3 + MnCl2: no products of lower energy found

3 PbSe + 2 Dy = 3 Pb + Dy2Se3
Formation energies (kJ/mol): PbSe -97.9; Dy 0.0; Pb 0.0; Dy2Se3 -1047.3.
ΔE = 3×(0.0) + 1×(-1047.3) − 3×(-97.9) − 2×(0.0) ≈ -754 ± 30 kJ/mol

* * *

AuCl3 + WCl6: no products of lower energy found

BeI2 + TmI3: no products of lower energy found

GdCl3 + CdCl2: no products of lower energy found

Tb2Te3 + Bi: no products of lower energy found

Li3N + LuN: no products of lower energy found

CuBr2 + CdBr2: no products of lower energy found

* * *

BiCl3 + BaCl2: no products of lower energy found
ReF7 + HfF4: no products of lower energy found
PdSe2 + Th -> Pd + ThSe2   -491 ± 15 kJ/mol
2 CeF3 + 3 Ba -> 2 Ce + 3 BaF2   -222 ± 20 kJ/mol

* * *

ZnO + Mg = Zn + MgO
Formation energies (eV): ZnO -3.65; Mg 0.00; Zn 0.00; MgO -6.26.
ΔE = 1×(0.00) + 1×(-6.26) − 1×(-3.65) − 1×(0.00) = -2.61 ± 0.06 eV

TmCl3 + Nb: no products of lower energy found

HfBr4 + In: no products of lower energy found

IrS2 + Co2S3: no products of lower energy found

Ac2S3 + In: no products of lower energy found

WS2 + Ag2S: no products of lower energy found

* * *

CuBr2 + GeBr4: no products of lower energy found
ScF3 + XeF6: no products of lower energy found
3 GeF4 + 4 EuF2 -> 4 EuF3 + Ge3F8   -438 ± 19 kJ/mol
Na2S + Sr -> 2 Na + SrS   -108 ± 13 kJ/mol
EuTe + Li2Te: no products of lower energy found
Nd2Se3 + Bi: no products of lower energy found
2 FeCl2 + AsCl5 -> AsCl3 + 2 FeCl3   -112 ± 8 kJ/mol
PtF4 + NbF5: no products of lower energy found
CeF3 + Co: no products of lower energy found
SrTe + Tl2Te: no products of lower energy found

* * *

TlI3 + NbI5: no products of lower energy found
MnF2 + Cd: no products of lower energy found
YbCl3 + SnCl4: no products of lower energy found
2 SbF3 + 3 Mn ⟶ 2 Sb + 3 MnF2   -729 ± 20 kJ/mol
3 TcO2 + 4 Cr ⟶ 3 Tc + 2 Cr2O3   -922 ± 20 kJ/mol
CdF2 + CeF3: no products of lower energy found
RuS2 + 4 Cs ⟶ Ru + 2 Cs2S   -520 ± 20 kJ/mol
EuS + Ni: no products of lower energy found